# Lowest-energy products of mixtures of solids, 0 K (computed, from a machine-learned potential)

SrF2 + Eu: no products of lower energy found
SrF2 + W: no products of lower energy found
ZrO2 + PtO2: no products of lower energy found
HoF3 + YbF3: no products of lower energy found
BaF2 + Eu: no products of lower energy found
TmCl3 + SiCl4: no products of lower energy found
25 PdS2 + 25 Tc → 6 Pd4S + Tc3Pd + 22 TcS2   -2694 ± 130 kJ/mol
BeTe + Cu: no products of lower energy found